Relaxed crystal structures (computed, machine-learned potential, ±1.5 kcal/mol per atom)

DyPt2In
Space group P6_3/mmc (No. 194), 8 atoms in the conventional cell
Cell: a = 4.515 Å, c = 8.868 Å
Dy ×2 at 0.6667 0.3333 0.7500; neighbours 8 Pt at 2.97–3.01 Å, 6 In at 3.42 Å, 6 Dy at 4.52 Å
In ×2 at 0.0000 0.0000 0.0000; neighbours 6 Pt at 2.72 Å, 6 Dy at 3.42 Å
Pt ×4 at 0.6667 0.3333 0.4111; neighbours 3 In at 2.72 Å, 4 Pt at 2.86–3.05 Å, 4 Dy at 2.97–3.01 Å
Volume 78.3 Å³ per formula unit, formation energy -94 kcal/mol
Same arrangement of atoms: YPt2Sn, HfPt2Al, TbPt2In, CePd2In

SrV7N10
Space group Pc (No. 7), 36 atoms in the conventional cell
Cell: a = 7.062 Å, b = 7.256 Å, c = 10.116 Å, β = 115.73 °
Sr ×2 at 0.9243 0.0507 0.6794; neighbours 7 N at 2.63–3.37 Å
V ×2 at 0.5387 0.0133 0.8407; neighbours 4 N at 1.80–1.93 Å, 1 V at 2.66 Å
V ×2 at 0.3369 0.0133 0.0096; neighbours 4 N at 1.78–1.88 Å, 1 V at 2.66 Å
V ×2 at 0.0590 0.3804 0.0320; neighbours 5 N at 1.81–2.12 Å, 3 V at 2.64–2.77 Å
V ×2 at 0.6747 0.3641 0.0122; neighbours 4 N at 1.80–1.92 Å, 2 V at 2.64–2.86 Å
V ×2 at 0.8466 0.6442 0.8253; neighbours 4 N at 1.83–1.92 Å, 4 V at 2.71–2.87 Å
V ×2 at 0.2363 0.6578 0.8347; neighbours 5 N at 1.81–2.06 Å, 2 V at 2.71–2.77 Å
V ×2 at 0.5007 0.3981 0.6760; neighbours 5 N at 1.78–2.63 Å, 1 V at 2.87 Å
N ×2 at 0.7550 0.8627 0.8696; neighbours 2 V at 1.80–1.84 Å, 2 Sr at 2.90–3.00 Å
N ×2 at 0.5682 0.1359 0.0182; neighbours 3 V at 1.83–1.93 Å, 1 Sr at 2.69 Å
N ×2 at 0.2942 0.8997 0.8313; neighbours 3 V at 1.81–1.88 Å, 1 Sr at 2.63 Å
N ×2 at 0.1207 0.1638 0.9702; neighbours 2 V at 1.78–1.81 Å, 2 Sr at 2.78–3.37 Å
N ×2 at 0.3291 0.5553 0.7044; neighbours 3 V at 1.78–2.00 Å
N ×2 at 0.4343 0.1433 0.6706; neighbours 3 V at 1.81–1.90 Å
N ×2 at 0.9424 0.3384 0.1744; neighbours 4 V at 1.90–2.00 Å, 1 Sr at 2.83 Å
N ×2 at 0.1159 0.6045 0.9644; neighbours 4 V at 1.83–2.63 Å
N ×2 at 0.7544 0.4064 0.8560; neighbours 4 V at 1.92–2.12 Å
N ×2 at 0.5107 0.5594 0.0004; neighbours 3 V at 1.80–2.06 Å
Volume 233.5 Å³ per formula unit, formation energy -286 kcal/mol

ScIn
Space group P4/mmm (No. 123), 2 atoms in the conventional cell
Cell: a = 3.195 Å, c = 4.270 Å
Sc ×1 at 0.5000 0.5000 0.0000; neighbours 8 In at 3.11 Å, 4 Sc at 3.20 Å
In ×1 at 0.0000 0.0000 0.5000; neighbours 8 Sc at 3.11 Å, 4 In at 3.20 Å
Volume 43.6 Å³ per formula unit, formation energy -23 kcal/mol
Same arrangement of atoms: FePt, TiHg, RuPt, PtHg

Zn5Fe3P6O28
Space group P1 (No. 1), 42 atoms in the conventional cell
Cell: a = 6.268 Å, b = 9.143 Å, c = 9.673 Å, α = 72.47 °, β = 79.15 °, γ = 75.61 °
Zn ×1 at 0.0463 0.8454 0.2195; neighbours 4 O at 1.89–2.00 Å
Zn ×1 at 0.9526 0.1521 0.7777; neighbours 4 O at 1.89–2.01 Å
Zn ×1 at 0.0121 0.5051 0.1983; neighbours 5 O at 1.99–2.12 Å
Zn ×1 at 0.9891 0.4927 0.8031; neighbours 5 O at 1.99–2.15 Å
Zn ×1 at 0.2949 0.6087 0.5201; neighbours 6 O at 2.00–2.34 Å
Fe ×1 at 0.4477 0.2604 0.1571; neighbours 6 O at 1.89–2.25 Å
Fe ×1 at 0.5489 0.7370 0.8416; neighbours 6 O at 1.91–2.25 Å
Fe ×1 at 0.7151 0.3728 0.4795; neighbours 6 O at 1.63–2.17 Å
P ×1 at 0.2434 0.2815 0.4746; neighbours 4 O at 1.50–1.58 Å
P ×1 at 0.7589 0.7118 0.5242; neighbours 4 O at 1.51–1.55 Å
P ×1 at 0.9939 0.2082 0.0806; neighbours 4 O at 1.52–1.55 Å
P ×1 at 0.0012 0.7921 0.9181; neighbours 4 O at 1.52–1.55 Å
P ×1 at 0.4735 0.6033 0.1900; neighbours 4 O at 1.51–1.55 Å
P ×1 at 0.5260 0.3949 0.8113; neighbours 4 O at 1.51–1.56 Å
O ×1 at 0.0017 0.7285 0.0857; neighbours 1 P at 1.55 Å, 2 Zn at 2.00 Å
O ×1 at 0.9983 0.2687 0.9122; neighbours 1 P at 1.55 Å, 2 Zn at 1.99–2.01 Å
O ×1 at 0.3089 0.6869 0.2970; neighbours 1 P at 1.55 Å, 2 Zn at 2.00–2.05 Å
O ×1 at 0.6942 0.3154 0.7020; neighbours 1 P at 1.56 Å, 1 Zn at 1.99 Å, 1 Fe at 2.04 Å
O ×1 at 0.0283 0.4000 0.4171; neighbours 1 P at 1.58 Å, 1 Fe at 2.00 Å, 1 Zn at 2.05 Å
O ×1 at 0.9735 0.6131 0.5913; neighbours 1 P at 1.55 Å, 2 Zn at 2.00–2.02 Å
O ×1 at 0.3132 0.4830 0.7444; neighbours 1 P at 1.52 Å, 2 Zn at 1.99–2.14 Å
O ×1 at 0.6884 0.5139 0.2559; neighbours 1 P at 1.53 Å, 1 Zn at 1.99 Å, 1 Fe at 2.17 Å
O ×1 at 0.4867 0.2691 0.9503; neighbours 1 P at 1.51 Å, 1 Fe at 1.95 Å
O ×1 at 0.5133 0.7256 0.0482; neighbours 1 P at 1.51 Å, 1 Fe at 1.94 Å
O ×1 at 0.4888 0.0028 0.1783; neighbours 1 Fe at 2.25 Å
O ×1 at 0.5197 0.9956 0.8093; neighbours 1 Fe at 2.25 Å
O ×1 at 0.7588 0.2192 0.1580; neighbours 1 P at 1.52 Å, 1 Fe at 1.89 Å
O ×1 at 0.2354 0.7820 0.8377; neighbours 1 P at 1.52 Å, 1 Fe at 1.91 Å
O ×1 at 0.1256 0.0404 0.1177; neighbours 1 P at 1.52 Å, 1 Zn at 1.90 Å
O ×1 at 0.8705 0.9600 0.8850; neighbours 1 P at 1.52 Å, 1 Zn at 1.89 Å
O ×1 at 0.3563 0.1892 0.3644; neighbours 1 P at 1.52 Å, 1 Fe at 1.93 Å
O ×1 at 0.6151 0.8027 0.6304; neighbours 1 P at 1.53 Å, 1 Fe at 1.94 Å
O ×1 at 0.2189 0.8618 0.5517; neighbours 1 Zn at 2.34 Å
O ×1 at 0.7819 0.1912 0.4727; neighbours 1 Fe at 1.63 Å
O ×1 at 0.3625 0.4819 0.1626; neighbours 1 P at 1.55 Å, 1 Fe at 1.98 Å, 1 Zn at 2.12 Å
O ×1 at 0.6352 0.5145 0.8426; neighbours 1 P at 1.55 Å, 1 Fe at 1.97 Å, 1 Zn at 2.15 Å
O ×1 at 0.3950 0.3886 0.4845; neighbours 1 P at 1.56 Å, 1 Fe at 1.97 Å, 1 Zn at 2.07 Å
O ×1 at 0.6270 0.5966 0.5077; neighbours 1 P at 1.55 Å, 1 Zn at 2.04 Å, 1 Fe at 2.07 Å
O ×1 at 0.1094 0.3141 0.1264; neighbours 1 P at 1.54 Å, 1 Zn at 1.99 Å, 1 Fe at 2.11 Å
O ×1 at 0.8852 0.6895 0.8689; neighbours 1 P at 1.54 Å, 1 Zn at 2.00 Å, 1 Fe at 2.09 Å
O ×1 at 0.8184 0.8227 0.3790; neighbours 1 P at 1.51 Å, 1 Zn at 1.89 Å
O ×1 at 0.1864 0.1771 0.6231; neighbours 1 P at 1.50 Å, 1 Zn at 1.89 Å
Volume 508.2 Å³ per formula unit, formation energy -1795 kcal/mol

Hf5MnSb2
Space group I4/mcm (No. 140), 32 atoms in the conventional cell
Cell: a = 10.854 Å, c = 5.519 Å
Hf ×16 at 0.5728 0.7057 0.0000; neighbours 2 Mn at 2.74 Å, 4 Sb at 2.90–3.26 Å, 9 Hf at 3.18–3.57 Å
Hf ×4 at 0.5000 0.0000 0.2500; neighbours 10 Hf at 2.76–3.57 Å, 4 Sb at 2.87 Å
Mn ×4 at 0.0000 0.0000 0.7500; neighbours 8 Hf at 2.74 Å, 2 Mn at 2.76 Å
Sb ×8 at 0.6637 0.1637 0.0000; neighbours 10 Hf at 2.87–3.26 Å
Volume 162.5 Å³ per formula unit, formation energy -99 kcal/mol
Same arrangement of atoms: Ti5MnSb2, Zr5CdSb2, Ti5FeSb2, Ti5CuSb2

Rb2UH4Cl4O4
Space group P-1 (No. 2), 15 atoms in the conventional cell
Cell: a = 6.744 Å, b = 6.858 Å, c = 7.371 Å, α = 92.09 °, β = 101.25 °, γ = 118.84 °
Rb ×2 at 0.0703 0.2457 0.2420; neighbours 4 O at 2.86–3.02 Å, 5 Cl at 3.33–3.58 Å
U ×1 at 0.5000 0.0000 0.5000; neighbours 2 O at 1.78 Å, 4 Cl at 2.67 Å
H ×2 at 0.6025 0.7594 0.0672; neighbours 1 O at 0.97 Å
H ×2 at 0.7585 0.6716 0.1626; neighbours 1 O at 0.96 Å
Cl ×2 at 0.7115 0.2266 0.8460; neighbours 1 U at 2.67 Å, 2 Rb at 3.33–3.36 Å
Cl ×2 at 0.3307 0.6156 0.6416; neighbours 1 U at 2.67 Å, 3 Rb at 3.37–3.58 Å
O ×2 at 0.7544 0.7741 0.0776; neighbours 2 H at 0.96 Å, 2 Rb at 2.86–2.92 Å
O ×2 at 0.2468 0.0161 0.5115; neighbours 1 U at 1.78 Å, 2 Rb at 2.99–3.02 Å
Volume 289.4 Å³ per formula unit, formation energy -678 kcal/mol